Relaxed crystal structure (computed, ±0.7 kcal/mol per atom)

AgTe
Space group Pnma (No. 62), 32 atoms in the conventional cell
Cell: a = 19.992 Å, b = 8.839 Å, c = 4.568 Å
Ag ×8 at 0.4335 0.0197 0.3580
Ag ×4 at 0.6543 0.2500 0.7394
Ag ×4 at 0.0527 0.7500 0.3271
Te ×8 at 0.8419 0.0229 0.5993
Te ×4 at 0.2381 0.7500 0.6558
Te ×4 at 0.9665 0.7500 0.8328
Volume 50.4 Å³ per formula unit, formation energy -4 kcal/mol